## Relaxed crystal structure (computed, ±0.7 kcal/mol per atom)

### ZnW2O4
Space group Cm (No. 8), 28 atoms in the conventional cell
Cell: a = 8.533 Å, b = 7.146 Å, c = 5.721 Å, β = 110.42 °
Zn ×4 at 0.2563 0.7847 0.3969
W ×2 at 0.0122 0.5000 0.7249
W ×2 at 0.4931 0.0000 0.3054
W ×2 at 0.4864 0.5000 0.9794
W ×2 at 0.0056 0.0000 0.5586
O ×2 at 0.2395 0.0000 0.1386
O ×4 at 0.5010 0.2997 0.2722
O ×2 at 0.2509 0.0000 0.6490
O ×4 at 0.4964 0.2782 0.7686
O ×2 at 0.2488 0.5000 0.3868
O ×2 at 0.2497 0.5000 0.8813
Volume 81.7 Å³ per formula unit, formation energy −228 kcal/mol

## Relaxed crystal structures (±0.05 eV/atom)

### Tm4Ni
Space group Fd-3m (No. 227), 40 atoms in the conventional cell, origin choice 2
Cell: a = 10.451 Å
Tm ×32 at 0.2624 0.7624 0.2624; neighbours 1 Ni at 2.49 Å, 12 Tm at 3.33–4.06 Å
Ni ×8 at 0.3750 0.3750 0.3750; neighbours 4 Tm at 2.49 Å
Volume 142.7 Å³ per formula unit, formation energy 0.267 eV/atom

---

### RbMnPO4
Space group P2_1 (No. 4), 28 atoms in the conventional cell
Cell: a = 8.911 Å, b = 5.416 Å, c = 9.082 Å, β = 90.47 °
Rb ×2 at 0.9907 0.1280 0.3008; neighbours 9 O at 2.86–3.75 Å
Rb ×2 at 0.5114 0.5889 0.8099; neighbours 10 O at 2.72–3.74 Å
Mn ×2 at 0.6751 0.5826 0.4079; neighbours 4 O at 2.02–2.04 Å
Mn ×2 at 0.1603 0.6472 0.0684; neighbours 5 O at 2.04–2.34 Å
P ×2 at 0.7950 0.6041 0.0757; neighbours 4 O at 1.53–1.56 Å
P ×2 at 0.3010 0.5847 0.3993; neighbours 4 O at 1.54 Å
O ×2 at 0.7325 0.8079 0.5781; neighbours 1 P at 1.54 Å, 1 Mn at 2.03 Å, 2 Rb at 2.86–3.13 Å
O ×2 at 0.8130 0.1938 0.7105; neighbours 1 P at 1.54 Å, 1 Mn at 2.04 Å, 3 Rb at 2.93–3.56 Å
O ×2 at 0.2666 0.3290 0.0063; neighbours 1 P at 1.53 Å, 1 Mn at 2.05 Å, 2 Rb at 2.89–3.16 Å
O ×2 at 0.6919 0.3808 0.0504; neighbours 1 P at 1.54 Å, 1 Mn at 2.13 Å, 3 Rb at 2.72–3.75 Å
O ×2 at 0.4602 0.6172 0.3387; neighbours 1 P at 1.54 Å, 1 Mn at 2.02 Å, 2 Rb at 2.90–3.17 Å
O ×2 at 0.1838 0.1634 0.7602; neighbours 1 P at 1.53 Å, 1 Mn at 2.03 Å, 3 Rb at 3.01–3.74 Å
O ×2 at 0.7137 0.2188 0.4518; neighbours 1 P at 1.54 Å, 1 Mn at 2.04 Å, 2 Rb at 2.88–3.18 Å
O ×2 at 0.0526 0.0178 0.9896; neighbours 1 P at 1.56 Å, 2 Mn at 2.09–2.34 Å, 2 Rb at 2.94–3.40 Å
Volume 109.6 Å³ per formula unit, formation energy -2.539 eV/atom

---

### In
Space group Fm-3m (No. 225), 4 atoms in the conventional cell
Cell: a = 4.670 Å
In ×4 at 0.0000 0.0000 0.0000; neighbours 12 In at 3.30 Å
Volume 25.5 Å³ per formula unit, formation energy 0.000 eV/atom